# EBr4 in Pa-3 (No. 205): E = Ti, Zr and Hf (computed, from a machine-learned potential, ±0.7 kcal/mol per atom)

| compound | a (Å) | volume per formula unit (Å³) | formation energy from the elements (kcal/mol) |
| --- | --- | --- | --- |
| TiBr4 | 11.006 | 166.6 | -145 |
| ZrBr4 | 11.313 | 181.0 | -167 |
| HfBr4 | 11.312 | 180.9 | -169 |

# TI4 in Pa-3 (No. 205): T = Si, Ge and Sn (±0.03 eV/atom)

compound: SiI4, GeI4, SnI4
a (Å): 11.793, 11.848, 12.048
volume per formula unit (Å³): 205.0, 207.9, 218.6
T–I distance (Å): 2.43, 2.50, 2.66
formation energy from the elements (eV/atom): -0.429, -0.331, -0.424

# T2CN in R-3m (No. 166): T = Ti, Zr and Hf (±0.05 eV/atom)

compound  a (Å)  c (Å)   volume per formula unit (Å³)  T–C distance (Å)  energy of formation (eV/atom)
Ti2CN     3.015  14.815  38.9                          2.13              −1.389
Zr2CN     3.270  16.030  49.5                          2.31              −1.514
Hf2CN     3.237  15.863  48.0                          2.28              −1.555